## Crystal structures of AgScSe2 (calculated, from a machine-learned potential, ±0.6 kcal/mol)

a) P2_12_12_1, 87.1 Å³ per formula unit, energy above the lowest 1.8 kcal/mol; a = 3.954 Å, b = 6.721 Å, c = 13.113 Å
   Sc (0.779, 0.718, 0.131): 6 Se at 2.68–2.75 Å
   Ag (0.019, 0.714, 0.381): 4 Se at 2.68 Å
   Se (0.281, 0.923, 0.226): 2 Ag at 2.68 Å, 3 Sc at 2.70–2.75 Å
   Se (0.274, 0.529, 0.031): 2 Ag at 2.68 Å, 3 Sc at 2.68–2.71 Å
b) P-3m1, 85.2 Å³ per formula unit, energy above the lowest 0.0 kcal/mol; a = 3.864 Å, c = 6.590 Å
   Sc (0.000, 0.000, 0.000): 6 Se at 2.70 Å
   Ag (0.000, 0.000, 0.500): 6 Se at 2.85 Å
   Se (0.333, 0.667, 0.232): 3 Sc at 2.70 Å, 3 Ag at 2.85 Å

## Relaxed crystal structure (±5 kJ/mol per atom)

### MgSc2Ag
Space group P4/mmm (No. 123), 4 atoms in the conventional cell
Cell: a = 4.855 Å, c = 3.544 Å
Mg ×1 at 0.5000 0.5000 0.5000
Sc ×2 at 0.5000 0.0000 0.0000
Ag ×1 at 0.0000 0.0000 0.5000
Volume 83.5 Å³ per formula unit, formation energy -47 kJ/mol
Same arrangement of atoms: Fe2AlGe, CrTc2Si, BeTi2Mo, BeMnCo2

Sc2AgZn
Space group Fm-3m (No. 225), 16 atoms in the conventional cell
Cell: a = 6.749 Å
Sc ×8 at 0.7500 0.7500 0.7500
Zn ×4 at 0.5000 0.0000 0.0000
Ag ×4 at 0.5000 0.5000 0.0000
Volume 76.8 Å³ per formula unit, formation energy -114 kJ/mol
Same arrangement of atoms: Pm2PtZn, Yb2PdCu, Y2PdPt, LiAc2Si

## Relaxed crystal structures (±0.05 eV/atom)

ScCu2Al
Space group P4/mmm (No. 123), 4 atoms in the conventional cell
Cell: a = 3.019 Å, c = 6.560 Å
Sc ×1 at 0.0000 0.0000 0.5000; neighbours 8 Cu at 2.82 Å, 4 Sc at 3.02 Å, 2 Al at 3.28 Å
Al ×1 at 0.0000 0.0000 0.0000; neighbours 8 Cu at 2.57 Å, 4 Al at 3.02 Å, 2 Sc at 3.28 Å
Cu ×2 at 0.5000 0.5000 0.2181; neighbours 4 Al at 2.57 Å, 4 Sc at 2.82 Å, 5 Cu at 2.86–3.02 Å
Volume 59.8 Å³ per formula unit, formation energy -0.247 eV/atom

---

K2SmCl5
Space group Pnma (No. 62), 32 atoms in the conventional cell
Cell: a = 12.527 Å, b = 8.604 Å, c = 7.854 Å
K ×8 at 0.6718 0.4950 0.5520; neighbours 9 Cl at 3.11–3.84 Å
Sm ×4 at 0.9946 0.7500 0.5761; neighbours 7 Cl at 2.71–2.80 Å
Cl ×4 at 0.7054 0.7500 0.8358; neighbours 1 Sm at 2.73 Å, 4 K at 3.11–3.16 Å
Cl ×4 at 0.8199 0.7500 0.3716; neighbours 1 Sm at 2.71 Å, 4 K at 3.20–3.28 Å
Cl ×4 at 0.9922 0.7500 0.9252; neighbours 1 Sm at 2.74 Å, 4 K at 3.11–3.15 Å
Cl ×8 at 0.9224 0.0436 0.6663; neighbours 2 Sm at 2.78–2.80 Å, 3 K at 3.28–3.84 Å
Volume 211.6 Å³ per formula unit, formation energy -2.515 eV/atom

---

NbOs2Ga
Space group Fm-3m (No. 225), 16 atoms in the conventional cell
Cell: a = 6.185 Å
Nb ×4 at 0.0000 0.5000 0.0000; neighbours 8 Os at 2.68 Å, 6 Ga at 3.09 Å
Ga ×4 at 0.5000 0.5000 0.0000; neighbours 8 Os at 2.68 Å, 6 Nb at 3.09 Å
Os ×8 at 0.2500 0.7500 0.2500; neighbours 4 Ga at 2.68 Å, 4 Nb at 2.68 Å, 6 Os at 3.09 Å
Volume 59.1 Å³ per formula unit, formation energy -0.275 eV/atom

---

Eu2SnS4
Space group Pnma (No. 62), 28 atoms in the conventional cell
Cell: a = 11.153 Å, b = 8.710 Å, c = 7.498 Å
Eu ×8 at 0.1887 0.9956 0.3824; neighbours 7 S at 2.94–3.08 Å
Sn ×4 at 0.4701 0.2500 0.3911; neighbours 4 S at 2.39–2.41 Å
S ×4 at 0.3067 0.2500 0.6014; neighbours 1 Sn at 2.41 Å, 4 Eu at 3.00–3.06 Å
S ×4 at 0.6849 0.2500 0.4023; neighbours 1 Sn at 2.40 Å, 4 Eu at 3.03–3.08 Å
S ×8 at 0.4366 0.0157 0.2322; neighbours 1 Sn at 2.39 Å, 3 Eu at 2.94–2.99 Å
Volume 182.1 Å³ per formula unit, formation energy -1.660 eV/atom

---

Eu2Zn3Ge
Space group Pmc2_1 (No. 26), 12 atoms in the conventional cell
Cell: a = 4.522 Å, b = 7.829 Å, c = 7.499 Å
Eu ×2 at 0.5000 0.4516 0.7483; neighbours 4 Ge at 3.13–3.33 Å, 8 Zn at 3.14–3.44 Å, 6 Eu at 3.83–4.52 Å
Eu ×2 at 0.0000 0.0415 0.7534; neighbours 10 Zn at 3.14–3.36 Å, 2 Ge at 3.26–3.36 Å, 6 Eu at 3.81–4.52 Å
Zn ×2 at 0.5000 0.1681 0.0573; neighbours 2 Ge at 2.64 Å, 2 Zn at 2.66–2.99 Å, 6 Eu at 3.16–3.36 Å
Zn ×2 at 0.5000 0.1572 0.4560; neighbours 4 Zn at 2.64–2.99 Å, 6 Eu at 3.14–3.44 Å
Zn ×2 at 0.0000 0.3308 0.4310; neighbours 2 Zn at 2.64 Å, 2 Ge at 2.72–2.83 Å, 6 Eu at 3.14–3.42 Å
Ge ×2 at 0.0000 0.3430 0.0541; neighbours 4 Zn at 2.64–2.83 Å, 6 Eu at 3.13–3.36 Å
Volume 132.7 Å³ per formula unit, formation energy -0.430 eV/atom

---

Na30Zn4Nb20Si33S3O144
Space group P1 (No. 1), 234 atoms in the conventional cell
Cell: a = 8.901 Å, b = 15.399 Å, c = 22.027 Å, α = 90.23 °, β = 90.22 °, γ = 90.04 °
Na: neighbours 5 to 8 O at 2.20–3.04 Å
Nb: neighbours 6 O at 1.83–2.32 Å
Zn: neighbours 4 to 6 O at 1.94–2.27 Å
Si: neighbours 4 O at 1.57–1.70 Å
S: neighbours 4 O at 1.44–1.51 Å
O: neighbours 0 to 1 S at 1.44–1.51 Å, 0 to 1 Nb at 1.83–2.32 Å, 0 to 3 Na at 2.20–3.04 Å, 0 to 1 Si at 1.57–1.70 Å, 0 to 1 Zn at 1.94–2.27 Å
Volume 3019.0 Å³ per formula unit, formation energy -2.750 eV/atom

---

CaC2ClO7
Space group P2_1 (No. 4), 44 atoms in the conventional cell
Cell: a = 6.761 Å, b = 9.510 Å, c = 9.202 Å, β = 108.36 °
Ca ×2 at 0.0476 0.5450 0.8278; neighbours 8 O at 2.35–2.98 Å
Ca ×2 at 0.4490 0.4501 0.6681; neighbours 8 O at 2.34–2.90 Å
C ×2 at 0.6578 0.7570 0.0529; neighbours 2 O at 1.24–1.26 Å, 1 C at 1.57 Å
C ×2 at 0.8382 0.2430 0.4346; neighbours 2 O at 1.25 Å, 1 C at 1.58 Å
C ×2 at 0.5886 0.6366 0.9301; neighbours 2 O at 1.25–1.27 Å, 1 C at 1.57 Å
C ×2 at 0.9088 0.3586 0.5639; neighbours 2 O at 1.25–1.27 Å, 1 C at 1.58 Å
Cl ×2 at 0.2981 0.3775 0.2389; neighbours 2 O at 1.50–1.94 Å
Cl ×2 at 0.1816 0.6631 0.2338; neighbours 1 O at 1.62 Å
O ×2 at 0.4076 0.5893 0.8961; neighbours 1 C at 1.25 Å, 2 Ca at 2.35–2.57 Å
O ×2 at 0.0913 0.4040 0.6039; neighbours 1 C at 1.25 Å, 2 Ca at 2.34–2.55 Å
O ×2 at 0.7803 0.3992 0.6309; neighbours 1 C at 1.27 Å, 2 Ca at 2.42–2.53 Å
O ×2 at 0.7171 0.5940 0.8644; neighbours 1 C at 1.27 Å, 2 Ca at 2.41–2.52 Å
O ×2 at 0.3663 0.4439 0.3951; neighbours 1 Cl at 1.50 Å, 1 Ca at 2.40 Å
O ×2 at 0.1478 0.5328 0.1159; neighbours 2 Cl at 1.62–1.94 Å, 1 Ca at 2.52 Å
O ×2 at 0.1703 0.8377 0.9341; neighbours 1 O at 1.20 Å, 1 Ca at 2.98 Å
O ×2 at 0.3450 0.1637 0.5634; neighbours 1 O at 1.20 Å, 1 Ca at 2.90 Å
O ×2 at 0.0394 0.7181 0.6394; neighbours 1 C at 1.25 Å, 1 Ca at 2.38 Å
O ×2 at 0.4473 0.2754 0.8600; neighbours 1 C at 1.24 Å, 1 Ca at 2.43 Å
O ×2 at 0.1859 0.3269 0.9514; neighbours 1 C at 1.26 Å, 1 Ca at 2.41 Å
O ×2 at 0.3325 0.6842 0.5795; neighbours 1 C at 1.25 Å, 1 Ca at 2.42 Å
O ×2 at 0.7442 0.5903 0.3708; neighbours 1 O at 1.20 Å
O ×2 at 0.7429 0.4098 0.1346; neighbours 1 O at 1.20 Å
Volume 140.4 Å³ per formula unit, formation energy -1.171 eV/atom

---

Mg4CuO5
Space group I4/mmm (No. 139), 20 atoms in the conventional cell
Cell: a = 2.987 Å, c = 20.616 Å
Mg ×4 at 0.0000 0.0000 0.4023; neighbours 6 O at 2.01–2.11 Å
Mg ×4 at 0.5000 0.5000 0.3004; neighbours 6 O at 2.08–2.11 Å
Cu ×2 at 0.5000 0.5000 0.5000; neighbours 6 O at 2.04–2.11 Å
O ×4 at 0.0000 0.0000 0.0988; neighbours 1 Cu at 2.04 Å, 5 Mg at 2.08–2.11 Å
O ×2 at 0.0000 0.0000 0.5000; neighbours 2 Mg at 2.01 Å, 4 Cu at 2.11 Å
O ×4 at 0.0000 0.0000 0.3006; neighbours 6 Mg at 2.08–2.11 Å
Volume 91.9 Å³ per formula unit, formation energy -2.624 eV/atom